Crystal structure (calculated, from a machine-learned potential, ±0.03 eV/atom)

### LaTiNO2
Space group I4cm (No. 108), 20 atoms in the conventional cell
Cell: a = 5.454 Å, c = 8.194 Å
La ×4 at 0.5000 0.0000 0.2463
Ti ×4 at 0.5000 0.5000 0.4837
N ×4 at 0.5000 0.5000 0.2595
O ×8 at 0.1910 0.3090 0.0052
Volume 60.9 Å³ per formula unit, formation energy -2.929 eV/atom
Same arrangement of atoms: SrTaNO2